# Relaxed crystal structure (calculated, from a machine-learned potential, ±3 kJ/mol per atom)

Li4Co2MnO7
Space group P-1 (No. 2), 28 atoms in the conventional cell
Cell: a = 5.711 Å, b = 6.341 Å, c = 7.411 Å, α = 104.34 °, β = 112.19 °, γ = 103.98 °
Li ×2 at 0.5709 0.0834 0.3586
Li ×2 at 0.7083 0.2171 0.0731
Li ×1 at 0.0000 0.5000 0.5000
Li ×2 at 0.1551 0.6352 0.2196
Li ×1 at 0.5000 0.5000 0.5000
Mn ×2 at 0.9212 0.9209 0.6426
Co ×2 at 0.2170 0.2161 0.0732
Co ×2 at 0.3575 0.3597 0.7848
O ×2 at 0.9812 0.2039 0.5721
O ×2 at 0.1048 0.3338 0.2778
O ×2 at 0.7004 0.9174 0.1468
O ×2 at 0.8374 0.0588 0.8551
O ×2 at 0.4113 0.6378 0.7296
O ×2 at 0.5634 0.7913 0.4307
O ×2 at 0.2711 0.4871 0.0045
Volume 111.7 Å³ per formula unit, formation energy -2609 kJ/mol